Relaxed crystal structures (computed, ±0.05 eV per atom)

MoWSe3S
Space group P3m1 (No. 156), 12 atoms in the conventional cell
Cell: a = 3.241 Å, c = 34.344 Å
Mo ×1 at 0.0000 0.0000 0.0962; neighbours 6 Se at 2.51 Å
Mo ×1 at 0.3333 0.6667 0.2852; neighbours 6 Se at 2.51 Å
W ×1 at 0.0000 0.0000 0.4685; neighbours 6 S at 2.42 Å
W ×1 at 0.3333 0.6667 0.6530; neighbours 6 Se at 2.52 Å
Se ×1 at 0.0000 0.0000 0.3340; neighbours 3 Mo at 2.51 Å
Se ×1 at 0.0000 0.0000 0.7020; neighbours 3 W at 2.52 Å
Se ×1 at 0.3333 0.6667 0.0474; neighbours 3 Mo at 2.51 Å
Se ×1 at 0.3333 0.6667 0.1451; neighbours 3 Mo at 2.51 Å
Se ×1 at 0.0000 0.0000 0.2363; neighbours 3 Mo at 2.51 Å
Se ×1 at 0.0000 0.0000 0.6039; neighbours 3 W at 2.52 Å
S ×1 at 0.3333 0.6667 0.4237; neighbours 3 W at 2.42 Å
S ×1 at 0.3333 0.6667 0.5134; neighbours 3 W at 2.42 Å
Volume 156.2 Å³ per formula unit, formation energy -4.41 eV per formula unit

TiNiAl
Space group Amm2 (No. 38), 24 atoms in the conventional cell
Cell: a = 7.967 Å, b = 4.990 Å, c = 8.401 Å
Ti ×4 at 0.2966 0.5000 0.8339; neighbours 5 Ni at 2.73–2.98 Å, 7 Al at 2.86–2.98 Å, 4 Ti at 2.93–3.24 Å
Ti ×4 at 0.1761 0.5000 0.1640; neighbours 5 Al at 2.80–2.93 Å, 7 Ni at 2.80–2.96 Å, 4 Ti at 2.81–3.03 Å
Al ×4 at 0.2389 0.5000 0.4914; neighbours 4 Ni at 2.39–2.45 Å, 2 Al at 2.59 Å, 6 Ti at 2.80–2.93 Å
Al ×4 at 0.5000 0.7435 0.0939; neighbours 2 Ni at 2.38–2.50 Å, 4 Al at 2.43–2.59 Å, 6 Ti at 2.89–2.98 Å
Ni ×2 at 0.5000 0.5000 0.3378; neighbours 6 Al at 2.38–2.50 Å, 6 Ti at 2.96 Å
Ni ×4 at 0.0000 0.2594 0.9133; neighbours 4 Ni at 2.38–2.59 Å, 2 Al at 2.39 Å, 6 Ti at 2.73–2.83 Å
Ni ×2 at 0.0000 0.5000 0.6690; neighbours 4 Ni at 2.38–2.51 Å, 2 Al at 2.42 Å, 6 Ti at 2.74–2.86 Å
Volume 41.7 Å³ per formula unit, formation energy -1.44 eV per formula unit

Ba8CaY2U4O24
Space group I4/mmm (No. 139), 78 atoms in the conventional cell
Cell: a = 8.641 Å, c = 17.334 Å
Ba ×16 at 0.2358 0.2358 0.8820; neighbours 12 O at 2.90–3.28 Å
Ca ×2 at 0.0000 0.0000 0.5000; neighbours 6 O at 2.26–2.29 Å
Y ×4 at 0.5000 0.0000 0.7500; neighbours 6 O at 2.20 Å
U ×4 at 0.5000 0.5000 0.7523; neighbours 6 O at 1.99–2.11 Å
U ×4 at 0.5000 0.0000 0.0000; neighbours 6 O at 1.99–2.13 Å
O ×16 at 0.2566 0.5000 0.7466; neighbours 1 U at 2.11 Å, 1 Y at 2.22 Å, 4 Ba at 3.02–3.28 Å
O ×8 at 0.0000 0.7388 0.5000; neighbours 1 U at 2.06 Å, 1 Ca at 2.26 Å, 4 Ba at 3.07 Å
O ×8 at 0.0000 0.5000 0.6229; neighbours 1 U at 2.13 Å, 1 Y at 2.20 Å, 4 Ba at 3.06 Å
O ×4 at 0.0000 0.0000 0.8626; neighbours 1 U at 1.99 Å, 4 Ba at 2.90 Å
O ×8 at 0.7691 0.5000 0.5000; neighbours 1 U at 1.99 Å, 4 Ba at 2.90 Å
O ×4 at 0.5000 0.5000 0.8677; neighbours 1 U at 2.00 Å, 1 Ca at 2.29 Å, 4 Ba at 3.24 Å
Volume 647.1 Å³ per formula unit, formation energy -135.55 eV per formula unit

CeSe2
Space group Cmcm (No. 63), 12 atoms in the conventional cell
Cell: a = 4.021 Å, b = 19.588 Å, c = 4.072 Å
Ce ×4 at 0.0000 0.6304 0.7500; neighbours 8 Se at 3.00–3.10 Å
Se ×4 at 0.0000 0.7497 0.2500; neighbours 4 Se at 2.86 Å, 4 Ce at 3.09 Å
Se ×4 at 0.0000 0.9161 0.7500; neighbours 4 Ce at 3.00 Å
Volume 80.2 Å³ per formula unit, formation energy -5.32 eV per formula unit

Rb8C4O7
Space group P1 (No. 1), 19 atoms in the conventional cell
Cell: a = 5.691 Å, b = 5.693 Å, c = 14.387 Å, α = 89.55 °, β = 89.97 °, γ = 60.66 °
Rb ×1 at 0.3500 0.3624 0.9994; neighbours 2 O at 3.22–3.24 Å, 3 C at 3.22–3.37 Å
Rb ×1 at 0.1787 0.4057 0.4969; neighbours 5 O at 2.91–3.61 Å
Rb ×1 at 0.9824 0.0412 0.1248; neighbours 3 O at 2.71–2.87 Å
Rb ×1 at 0.9851 0.0433 0.8760; neighbours 3 O at 2.70–2.89 Å
Rb ×1 at 0.8725 0.0691 0.6246; neighbours 4 O at 2.70–2.89 Å
Rb ×1 at 0.8677 0.0694 0.3757; neighbours 4 O at 2.70–2.91 Å
Rb ×1 at 0.6087 0.7134 0.2398; neighbours 6 O at 2.88–2.97 Å, 1 C at 3.46 Å
Rb ×1 at 0.6099 0.7141 0.7591; neighbours 6 O at 2.87–2.97 Å, 1 C at 3.49 Å
C ×1 at 0.2699 0.3870 0.7493; neighbours 3 O at 1.29 Å
C ×1 at 0.2673 0.3857 0.2514; neighbours 3 O at 1.29 Å
C ×1 at 0.5720 0.7050 0.4992; neighbours 1 O at 1.30 Å
C ×1 at 0.6704 0.6976 0.0007; neighbours 5 Rb at 3.22–3.49 Å
O ×1 at 0.5127 0.2610 0.7820; neighbours 1 C at 1.29 Å, 5 Rb at 2.70–3.24 Å
O ×1 at 0.5066 0.2640 0.2164; neighbours 1 C at 1.29 Å, 5 Rb at 2.71–3.22 Å
O ×1 at 0.3101 0.8391 0.5002; neighbours 1 C at 1.30 Å, 4 Rb at 2.82–2.93 Å
O ×1 at 0.1520 0.2491 0.2765; neighbours 1 C at 1.29 Å, 5 Rb at 2.70–3.33 Å
O ×1 at 0.1548 0.2532 0.7218; neighbours 1 C at 1.29 Å, 5 Rb at 2.70–3.36 Å
O ×1 at 0.1446 0.6428 0.2616; neighbours 1 C at 1.29 Å, 5 Rb at 2.72–3.61 Å
O ×1 at 0.1436 0.6458 0.7444; neighbours 1 C at 1.29 Å, 4 Rb at 2.73–2.87 Å
Volume 406.3 Å³ per formula unit, formation energy -19.64 eV per formula unit

Co3La4FeO12
Space group P-1 (No. 2), 20 atoms in the conventional cell
Cell: a = 5.358 Å, b = 5.444 Å, c = 7.640 Å, α = 89.99 °, β = 88.68 °, γ = 89.97 °
La ×2 at 0.4952 0.9982 0.7509; neighbours 12 O at 2.40–3.06 Å
La ×2 at 0.0058 0.5025 0.2483; neighbours 12 O at 2.39–3.07 Å
Fe ×1 at 0.5000 0.5000 0.5000; neighbours 6 O at 1.96 Å
Co ×1 at 0.0000 0.0000 0.5000; neighbours 6 O at 1.89–1.95 Å
Co ×1 at 0.5000 0.5000 0.0000; neighbours 6 O at 1.89–1.94 Å
Co ×1 at 0.0000 0.0000 0.0000; neighbours 6 O at 1.93 Å
O ×2 at 0.2233 0.7327 0.4734; neighbours 1 Co at 1.89 Å, 1 Fe at 1.96 Å, 4 La at 2.45–2.98 Å
O ×2 at 0.7191 0.2185 0.9693; neighbours 2 Co at 1.94 Å, 4 La at 2.40–3.07 Å
O ×2 at 0.2685 0.2217 0.5255; neighbours 1 Co at 1.89 Å, 1 Fe at 1.97 Å, 4 La at 2.45–2.99 Å
O ×2 at 0.7809 0.7199 0.0300; neighbours 2 Co at 1.94 Å, 4 La at 2.39–3.06 Å
O ×2 at 0.9984 0.0617 0.2490; neighbours 2 Co at 1.93–1.95 Å, 4 La at 2.40–3.04 Å
O ×2 at 0.5007 0.5509 0.7557; neighbours 1 Co at 1.89 Å, 1 Fe at 1.97 Å, 4 La at 2.44–3.01 Å
Volume 222.8 Å³ per formula unit, formation energy -52.67 eV per formula unit

Y3ReB7
Space group Cmcm (No. 63), 44 atoms in the conventional cell
Cell: a = 3.521 Å, b = 15.724 Å, c = 9.317 Å
Y ×8 at 0.0000 0.1054 0.4401; neighbours 11 B at 2.64–2.74 Å, 2 Re at 3.00–3.05 Å, 7 Y at 3.46–3.60 Å
Y ×4 at 0.0000 0.2422 0.7500; neighbours 11 B at 2.65–3.36 Å, 1 Re at 2.98 Å, 8 Y at 3.46–3.60 Å
Re ×4 at 0.5000 0.4471 0.2500; neighbours 10 B at 2.33 Å, 5 Y at 2.98–3.05 Å, 2 Re at 3.52 Å
B ×4 at 0.0000 0.4557 0.7500; neighbours 2 B at 1.76 Å, 2 Re at 2.33 Å, 5 Y at 2.68–3.36 Å
B ×8 at 0.0000 0.4800 0.4046; neighbours 3 B at 1.76–1.89 Å, 2 Re at 2.33 Å, 4 Y at 2.64–2.66 Å
B ×8 at 0.0000 0.3687 0.3494; neighbours 3 B at 1.82–1.85 Å, 2 Re at 2.34 Å, 4 Y at 2.65–2.67 Å
B ×8 at 0.0000 0.2729 0.4657; neighbours 3 B at 1.85–2.01 Å, 6 Y at 2.65–2.74 Å
Volume 128.9 Å³ per formula unit, formation energy -7.45 eV per formula unit

Nd3Ga5SiO14
Space group P3 (No. 143), 23 atoms in the conventional cell
Cell: a = 8.048 Å, c = 5.024 Å
Nd ×3 at 0.4156 0.4184 0.0203; neighbours 8 O at 2.28–3.09 Å
Ga ×3 at 0.7661 0.7638 0.5170; neighbours 4 O at 1.81–1.95 Å
Ga ×1 at 0.0000 0.0000 0.0029; neighbours 6 O at 1.96–2.01 Å
Ga ×1 at 0.3333 0.6667 0.5352; neighbours 4 O at 1.81–1.83 Å
Si ×1 at 0.6667 0.3333 0.4584; neighbours 4 O at 1.61–1.64 Å
O ×1 at 0.3333 0.6667 0.1748; neighbours 1 Ga at 1.81 Å, 3 Nd at 2.52 Å
O ×1 at 0.6667 0.3333 0.7788; neighbours 1 Si at 1.61 Å, 3 Nd at 2.72 Å
O ×3 at 0.2140 0.1635 0.7499; neighbours 2 Ga at 1.82–2.01 Å, 1 Nd at 2.31 Å
O ×3 at 0.1021 0.8716 0.2250; neighbours 2 Ga at 1.81–1.96 Å, 1 Nd at 2.28 Å
O ×3 at 0.4649 0.1779 0.3151; neighbours 1 Si at 1.64 Å, 1 Ga at 1.95 Å, 2 Nd at 2.56–2.62 Å
O ×3 at 0.3492 0.8804 0.6893; neighbours 2 Ga at 1.83–1.85 Å, 2 Nd at 2.32–3.09 Å
Volume 281.8 Å³ per formula unit, formation energy -67.22 eV per formula unit